Crystal structures (computed, ±0.05 eV/atom)

### Sr3Hg
Space group Pnma (No. 62), 16 atoms in the conventional cell
Cell: a = 8.490 Å, b = 10.968 Å, c = 7.366 Å
Sr ×8 at 0.6761 0.5643 0.3386
Sr ×4 at 0.5342 0.7500 0.8581
Hg ×4 at 0.8787 0.7500 0.0554
Volume 171.5 Å³ per formula unit, formation energy -0.300 eV/atom

### CaBeHf
Space group F-43m (No. 216), 12 atoms in the conventional cell
Cell: a = 6.541 Å
Ca ×4 at 0.0000 0.0000 0.0000
Hf ×4 at 0.5000 0.0000 0.0000
Be ×4 at 0.2500 0.2500 0.2500
Volume 69.9 Å³ per formula unit, formation energy 0.750 eV/atom
Same arrangement of atoms: TiCoSn, NiBBi, LiMgBi, LiZnP

### H8N2O
Space group P2_1/c (No. 14), 44 atoms in the conventional cell
Cell: a = 4.525 Å, b = 8.952 Å, c = 9.024 Å, β = 95.99 °
H ×4 at 0.2885 0.5255 0.6470
H ×4 at 0.2271 0.5727 0.5832
H ×4 at 0.2828 0.3330 0.4777
H ×4 at 0.6039 0.7649 0.7848
H ×4 at 0.9037 0.3531 0.8893
H ×4 at 0.5915 0.6638 0.0318
H ×4 at 0.7524 0.4987 0.8217
H ×4 at 0.0354 0.2488 0.6851
N ×4 at 0.2296 0.2047 0.6585
N ×4 at 0.7637 0.7248 0.9997
O ×4 at 0.7300 0.3895 0.8250
Volume 90.9 Å³ per formula unit, formation energy -0.328 eV/atom

### BaIn
Space group Cmcm (No. 63), 16 atoms in the conventional cell
Cell: a = 8.100 Å, b = 12.452 Å, c = 5.516 Å
Ba ×4 at 0.0000 0.8200 0.7500
Ba ×4 at 0.0000 0.3731 0.7500
In ×8 at 0.8016 0.9226 0.2500
Volume 69.6 Å³ per formula unit, formation energy -0.528 eV/atom

### Li3AuN2
Space group P-1 (No. 2), 24 atoms in the conventional cell
Cell: a = 7.108 Å, b = 7.290 Å, c = 7.367 Å, α = 65.39 °, β = 63.70 °, γ = 78.98 °
Li ×2 at 0.0681 0.6616 0.3096
Li ×2 at 0.3686 0.2220 0.7612
Li ×2 at 0.1495 0.0825 0.5170
Li ×2 at 0.7954 0.5604 0.9778
Li ×2 at 0.5735 0.2217 0.0974
Li ×2 at 0.2684 0.6743 0.6100
Au ×2 at 0.0349 0.8364 0.9346
Au ×2 at 0.7084 0.0271 0.8151
N ×2 at 0.5019 0.5136 0.7433
N ×2 at 0.7863 0.6171 0.5709
N ×2 at 0.6390 0.5665 0.5270
N ×2 at 0.6497 0.5637 0.7877
Volume 77.8 Å³ per formula unit, formation energy -0.062 eV/atom

### ZnCu3Mn4O12
Space group Cm (No. 8), 40 atoms in the conventional cell
Cell: a = 10.090 Å, b = 7.150 Å, c = 7.153 Å, β = 134.76 °
Mn ×4 at 0.2461 0.2453 0.4933
Mn ×4 at 0.2514 0.2486 0.0038
Zn ×2 at 0.4544 0.5000 0.9253
Cu ×2 at 0.5028 0.0000 0.5034
Cu ×2 at 0.0001 0.0000 0.5044
Cu ×2 at 0.0007 0.5000 0.0017
O ×4 at 0.5013 0.3179 0.3085
O ×4 at 0.0013 0.1788 0.7073
O ×2 at 0.7065 0.0000 0.8839
O ×4 at 0.3222 0.7975 0.8232
O ×4 at 0.1841 0.3038 0.1854
O ×2 at 0.3098 0.0000 0.4962
O ×2 at 0.8062 0.5000 0.1247
O ×2 at 0.1997 0.5000 0.5172
Volume 183.2 Å³ per formula unit, formation energy -1.474 eV/atom

---

Crystal structure (±0.03 eV/atom)

Sr5La6Nb4O24
Space group C2/c (No. 15), 156 atoms in the conventional cell
Cell: a = 16.388 Å, b = 16.332 Å, c = 11.582 Å, β = 134.73 °
Sr ×4 at 0.0000 0.8636 0.2500; neighbours 10 O at 2.51–3.27 Å
Sr ×4 at 0.0000 0.6125 0.7500; neighbours 10 O at 2.56–3.27 Å
Sr ×4 at 0.0000 0.6344 0.2500; neighbours 12 O at 2.54–3.35 Å
Sr ×8 at 0.7651 0.3855 0.7204; neighbours 9 O at 2.47–2.86 Å
La ×8 at 0.9756 0.2171 0.0174; neighbours 8 O at 2.28–2.86 Å
La ×8 at 0.2928 0.4669 0.5675; neighbours 8 O at 2.28–2.86 Å
La ×8 at 0.2036 0.6347 0.6869; neighbours 9 O at 2.42–2.84 Å
Nb ×4 at 0.7500 0.2500 0.0000; neighbours 6 O at 1.94–2.02 Å
Nb ×4 at 0.0000 0.0000 0.0000; neighbours 6 O at 1.97–2.00 Å
Nb ×4 at 0.7500 0.7500 0.0000; neighbours 6 O at 1.96–2.03 Å
Nb ×4 at 0.0000 0.5000 0.0000; neighbours 6 O at 1.96–2.04 Å
O ×8 at 0.1283 0.2333 0.0024; neighbours 1 Nb at 2.03 Å, 3 Sr at 2.61–3.00 Å, 2 La at 2.64 Å
O ×8 at 0.1253 0.4754 0.2426; neighbours 1 Nb at 2.04 Å, 2 La at 2.54–2.68 Å, 3 Sr at 2.56–3.35 Å
O ×8 at 0.2199 0.6311 0.4820; neighbours 1 Nb at 1.98 Å, 3 Sr at 2.54–3.27 Å, 2 La at 2.57–2.82 Å
O ×8 at 0.0070 0.3807 0.5388; neighbours 1 Nb at 1.98 Å, 2 La at 2.47–2.81 Å, 3 Sr at 2.54–3.27 Å
O ×8 at 0.8802 0.2776 0.2371; neighbours 1 Nb at 2.01 Å, 2 La at 2.28–2.53 Å, 1 Sr at 2.59 Å
O ×8 at 0.6009 0.5285 0.9675; neighbours 1 Nb at 1.99 Å, 1 La at 2.28 Å, 2 Sr at 2.51–2.59 Å
O ×8 at 0.8621 0.2430 0.7375; neighbours 1 Nb at 1.96 Å, 2 La at 2.38–2.84 Å, 3 Sr at 2.75–2.95 Å
O ×8 at 0.1257 0.4953 0.5132; neighbours 1 Nb at 1.96 Å, 2 La at 2.38–2.69 Å, 3 Sr at 2.79–3.14 Å
O ×8 at 0.6718 0.6577 0.5077; neighbours 1 Nb at 2.02 Å, 3 La at 2.42–2.58 Å
O ×8 at 0.0801 0.9083 0.6619; neighbours 1 Nb at 2.00 Å, 2 La at 2.43 Å, 1 Sr at 2.63 Å
O ×8 at 0.8233 0.6753 0.4651; neighbours 1 Nb at 1.94 Å, 2 Sr at 2.47–2.62 Å, 2 La at 2.75–2.86 Å
O ×8 at 0.3861 0.4255 0.3167; neighbours 1 Nb at 1.97 Å, 3 La at 2.42–2.86 Å, 1 Sr at 2.67 Å
Volume 550.5 Å³ per formula unit, formation energy -3.422 eV/atom